# Crystal structures of UPTe (calculated, ±1.9 kJ/mol)

A) I4/mmm, 70.0 Å³ per formula unit, relative energy 0.0 kJ/mol; a = 4.073 Å, c = 16.869 Å
   U (0.500, 0.500, 0.387): 4 P at 2.79 Å, 5 Te at 3.14–3.37 Å, 5 U at 3.82–4.07 Å
   Te (0.000, 0.000, 0.313): 5 U at 3.14–3.37 Å
   P (0.500, 0.000, 0.500): 4 U at 2.79 Å
B) Cmmm, 79.0 Å³ per formula unit, relative energy 21.3 kJ/mol; a = 3.928 Å, b = 20.505 Å, c = 3.923 Å
   U (0.500, 0.096, 0.500): 4 P at 2.78 Å, 4 Te at 3.12 Å, 5 U at 3.92–3.94 Å
   Te (0.500, 0.334, 0.000): 4 U at 3.12 Å
   P (0.500, 0.000, 0.000): 4 U at 2.78 Å
   P (0.000, 0.000, 0.500): 4 U at 2.78 Å